# Relaxed crystal structures (calculated, from a machine-learned potential, ±1.2 kcal/mol per atom)

### HgN3
Space group P2_1/c (No. 14), 16 atoms in the conventional cell
Cell: a = 3.516 Å, b = 12.556 Å, c = 6.170 Å, β = 110.51 °
Hg ×4 at 0.5910 0.4654 0.7050
N ×4 at 0.7390 0.4018 0.0488
N ×4 at 0.1169 0.6868 0.9106
N ×4 at 0.9741 0.7305 0.3604
Volume 63.8 Å³ per formula unit, formation energy 70 kcal/mol

### Mg6BiNbO8
Space group P1 (No. 1), 16 atoms in the conventional cell
Cell: a = 4.039 Å, b = 4.041 Å, c = 13.202 Å, α = 90.89 °, β = 97.94 °, γ = 90.01 °
Mg ×1 at 0.9819 0.9621 0.5137
Mg ×1 at 0.4873 0.4622 0.5244
Mg ×1 at 0.9110 0.4538 0.3559
Mg ×1 at 0.0635 0.4738 0.6906
Mg ×1 at 0.4092 0.9536 0.3523
Mg ×1 at 0.5592 0.9695 0.6904
Nb ×1 at 0.0935 0.0313 0.8730
Bi ×1 at 0.2837 0.9541 0.0984
O ×1 at 0.9123 0.9539 0.3591
O ×1 at 0.0738 0.9713 0.7148
O ×1 at 0.4134 0.4541 0.3611
O ×1 at 0.5589 0.4698 0.6821
O ×1 at 0.1343 0.4793 0.8642
O ×1 at 0.9886 0.4628 0.5274
O ×1 at 0.6409 0.9859 0.8643
O ×1 at 0.4884 0.9624 0.5281
Volume 213.4 Å³ per formula unit, formation energy -975 kcal/mol

### La2Ti3O9
Space group I4mm (No. 107), 28 atoms in the conventional cell
Cell: a = 3.859 Å, c = 24.273 Å
La ×2 at 0.5000 0.5000 0.9332
La ×2 at 0.0000 0.0000 0.6383
Ti ×2 at 0.5000 0.5000 0.7255
Ti ×2 at 0.0000 0.0000 0.8483
Ti ×2 at 0.5000 0.5000 0.5442
O ×4 at 0.5000 0.0000 0.6923
O ×4 at 0.0000 0.5000 0.8805
O ×2 at 0.5000 0.5000 0.7923
O ×2 at 0.0000 0.0000 0.7815
O ×4 at 0.0000 0.5000 0.5639
O ×2 at 0.0000 0.0000 0.9731
Volume 180.7 Å³ per formula unit, formation energy -1062 kcal/mol